## Relaxed crystal structures (calculated, from a machine-learned potential, ±1.2 kcal/mol per atom)

### Li5SiP3
Space group Cc (No. 9), 36 atoms in the conventional cell
Cell: a = 12.729 Å, b = 5.886 Å, c = 8.571 Å, β = 109.48 °
Li ×4 at 0.3442 0.7386 0.4199; neighbours 4 P at 2.51–2.70 Å, 5 Li at 2.91–3.06 Å
Li ×4 at 0.4986 0.2879 0.2740; neighbours 4 P at 2.49–2.59 Å, 1 Si at 2.80 Å, 4 Li at 2.83–3.04 Å
Li ×4 at 0.1751 0.2631 0.0785; neighbours 4 P at 2.52–2.58 Å, 1 Si at 2.75 Å, 5 Li at 2.83–2.97 Å
Li ×4 at 0.3224 0.7653 0.9080; neighbours 4 P at 2.50–2.57 Å, 1 Si at 2.75 Å, 5 Li at 2.83–2.98 Å
Li ×4 at 0.1602 0.2404 0.5820; neighbours 4 P at 2.55–2.64 Å, 5 Li at 2.92–3.06 Å
Si ×4 at 0.4997 0.1729 0.6939; neighbours 3 P at 2.15 Å, 3 Li at 2.75–2.80 Å
P ×4 at 0.0002 0.0380 0.0401; neighbours 1 Si at 2.15 Å, 6 Li at 2.49–2.55 Å
P ×4 at 0.3423 0.0115 0.6721; neighbours 1 Si at 2.17 Å, 7 Li at 2.56–2.70 Å
P ×4 at 0.1564 0.4901 0.3256; neighbours 1 Si at 2.16 Å, 7 Li at 2.50–2.69 Å
Volume 151.4 Å³ per formula unit, formation energy -140 kcal/mol

### Li4SrP2
Space group R-3m (No. 166), 21 atoms in the conventional cell
Cell: a = 4.259 Å, c = 23.362 Å
Sr ×3 at 0.0000 0.0000 0.0000; neighbours 6 P at 3.19 Å, 8 Li at 3.22–3.33 Å, 6 Sr at 4.26 Å
Li ×6 at 0.3333 0.6667 0.0961; neighbours 3 P at 2.47 Å, 3 Li at 2.64 Å, 3 Sr at 3.33 Å
Li ×6 at 0.0000 0.0000 0.1377; neighbours 4 P at 2.53–2.73 Å, 6 Li at 2.64–2.81 Å, 1 Sr at 3.22 Å
P ×6 at 0.6667 0.3333 0.0872; neighbours 7 Li at 2.47–2.73 Å, 3 Sr at 3.19 Å
Volume 122.4 Å³ per formula unit, formation energy -154 kcal/mol